## Crystal structures (computed, ±0.7 kcal/mol per atom)

Ca2SmYMn4O12
Space group Pm (No. 6), 20 atoms in the conventional cell
Cell: a = 5.281 Å, b = 7.489 Å, c = 5.415 Å, β = 90.13 °
Ca ×1 at 0.0096 0.5000 0.9532; neighbours 10 O at 2.32–3.11 Å
Ca ×1 at 0.5096 0.0000 0.5485; neighbours 10 O at 2.32–3.12 Å
Sm ×1 at 0.4886 0.5000 0.4478; neighbours 10 O at 2.30–3.12 Å
Y ×1 at 0.9866 0.0000 0.0580; neighbours 9 O at 2.26–3.09 Å
Mn ×2 at 0.0000 0.2485 0.5035; neighbours 6 O at 1.91–1.96 Å
Mn ×2 at 0.4990 0.7514 0.9969; neighbours 6 O at 1.93–1.95 Å
O ×1 at 0.9187 0.5000 0.5199; neighbours 2 Mn at 1.93 Å, 2 Sm at 2.30–3.04 Å, 2 Ca at 2.39–3.11 Å
O ×1 at 0.5763 0.5000 0.0186; neighbours 2 Mn at 1.93 Å, 2 Ca at 2.32–3.01 Å, 2 Sm at 2.37–3.12 Å
O ×1 at 0.0776 0.0000 0.4732; neighbours 2 Mn at 1.91 Å, 1 Y at 2.30 Å, 2 Ca at 2.32–3.03 Å
O ×1 at 0.4074 0.0000 0.9802; neighbours 2 Mn at 1.93 Å, 2 Y at 2.26–3.09 Å, 2 Ca at 2.40–3.12 Å
O ×2 at 0.7982 0.2031 0.7982; neighbours 2 Mn at 1.94 Å, 1 Y at 2.30 Å, 2 Ca at 2.54–2.63 Å
O ×2 at 0.7096 0.7926 0.2885; neighbours 2 Mn at 1.95 Å, 1 Ca at 2.35 Å, 1 Y at 2.47 Å, 1 Sm at 2.63 Å
O ×2 at 0.2086 0.7101 0.2091; neighbours 2 Mn at 1.94–1.96 Å, 1 Ca at 2.34 Å, 1 Sm at 2.52 Å, 1 Y at 2.60 Å
O ×2 at 0.2973 0.2916 0.7041; neighbours 2 Mn at 1.93 Å, 1 Sm at 2.32 Å, 2 Ca at 2.56–2.60 Å
Volume 214.2 Å³ per formula unit, formation energy -1293 kcal/mol

---

Sr3Ca5Mn8O20
Space group P1 (No. 1), 36 atoms in the conventional cell
Cell: a = 7.544 Å, b = 7.614 Å, c = 7.803 Å, α = 91.16 °, β = 91.26 °, γ = 90.65 °
Sr ×1 at 0.7323 0.2486 0.2435; neighbours 10 O at 2.41–3.39 Å
Sr ×1 at 0.2573 0.2814 0.2666; neighbours 10 O at 2.47–3.14 Å
Sr ×1 at 0.7414 0.2653 0.7547; neighbours 9 O at 2.41–2.97 Å
Ca ×1 at 0.7429 0.7348 0.2674; neighbours 8 O at 2.36–2.73 Å
Ca ×1 at 0.2914 0.7510 0.2687; neighbours 8 O at 2.35–2.70 Å
Ca ×1 at 0.2631 0.2636 0.7318; neighbours 8 O at 2.40–2.91 Å
Ca ×1 at 0.7169 0.7351 0.7554; neighbours 7 O at 2.21–3.02 Å
Ca ×1 at 0.2537 0.7314 0.7174; neighbours 9 O at 2.33–3.12 Å
Mn ×1 at 0.0415 0.0002 0.0223; neighbours 3 O at 1.77 Å
Mn ×1 at 0.4788 0.0058 0.9910; neighbours 5 O at 1.87–2.16 Å
Mn ×1 at 0.9984 0.4953 0.0120; neighbours 5 O at 1.85–2.13 Å
Mn ×1 at 0.4981 0.5142 0.0050; neighbours 6 O at 1.90–2.07 Å
Mn ×1 at 0.9981 0.9868 0.4869; neighbours 5 O at 1.87–2.16 Å
Mn ×1 at 0.5082 0.0004 0.5025; neighbours 6 O at 1.90–2.19 Å
Mn ×1 at 0.0001 0.5011 0.5112; neighbours 5 O at 1.91–1.97 Å
Mn ×1 at 0.4989 0.5049 0.5032; neighbours 5 O at 1.86–1.92 Å
O ×1 at 0.2169 0.9909 0.8750; neighbours 2 Mn at 1.77–2.16 Å, 2 Ca at 2.33–2.40 Å
O ×1 at 0.7584 0.5287 0.9778; neighbours 2 Mn at 1.85–1.98 Å, 2 Ca at 2.38–2.73 Å, 2 Sr at 2.63–3.01 Å
O ×1 at 0.2417 0.5337 0.0454; neighbours 2 Mn at 1.87–1.97 Å, 2 Ca at 2.40–3.00 Å, 1 Sr at 2.61 Å
O ×1 at 0.7541 0.0194 0.4549; neighbours 2 Mn at 1.87–1.90 Å, 2 Sr at 2.43–2.97 Å, 1 Ca at 2.59 Å
O ×1 at 0.2503 0.9635 0.5169; neighbours 2 Mn at 1.92–1.97 Å, 3 Ca at 2.38–2.81 Å, 1 Sr at 3.14 Å
O ×1 at 0.2476 0.5369 0.4767; neighbours 2 Mn at 1.91 Å, 3 Ca at 2.35–2.91 Å, 1 Sr at 2.52 Å
O ×1 at 0.0044 0.8986 0.2223; neighbours 2 Mn at 1.78–2.16 Å, 2 Ca at 2.36–2.47 Å, 1 Sr at 3.39 Å
O ×1 at 0.4487 0.0235 0.2277; neighbours 2 Mn at 1.87–2.19 Å, 1 Ca at 2.41 Å, 2 Sr at 2.47–2.72 Å
O ×1 at 0.9510 0.5012 0.2682; neighbours 2 Mn at 1.92–2.04 Å, 1 Ca at 2.39 Å, 2 Sr at 2.52–2.87 Å
O ×1 at 0.5350 0.4935 0.2677; neighbours 2 Mn at 1.86–2.07 Å, 2 Ca at 2.40–2.70 Å, 2 Sr at 2.41–2.63 Å
O ×1 at 0.5821 0.9912 0.7747; neighbours 2 Mn at 1.88–2.19 Å, 1 Ca at 2.21 Å, 1 Sr at 2.41 Å
O ×1 at 0.0292 0.4898 0.7627; neighbours 2 Mn at 1.96 Å, 3 Ca at 2.49–3.02 Å, 1 Sr at 2.75 Å
O ×1 at 0.4891 0.5235 0.7429; neighbours 2 Mn at 1.88–2.05 Å, 3 Ca at 2.34–2.60 Å, 1 Sr at 2.75 Å
O ×1 at 0.9618 0.2177 0.0089; neighbours 2 Mn at 1.77–2.13 Å, 3 Sr at 2.56–3.00 Å
O ×1 at 0.4882 0.2614 0.9795; neighbours 2 Mn at 1.93–1.95 Å, 1 Ca at 2.55 Å, 3 Sr at 2.62–2.87 Å
O ×1 at 0.5203 0.7626 0.0280; neighbours 2 Mn at 1.90 Å, 4 Ca at 2.50–3.12 Å
O ×1 at 0.0182 0.2427 0.5103; neighbours 2 Mn at 1.96–1.97 Å, 1 Ca at 2.50 Å, 3 Sr at 2.67–2.97 Å
O ×1 at 0.4915 0.2544 0.5216; neighbours 2 Mn at 1.92–1.94 Å, 1 Ca at 2.41 Å, 3 Sr at 2.59–2.86 Å
O ×1 at 0.9500 0.7465 0.5555; neighbours 2 Mn at 1.94 Å, 3 Ca at 2.38–2.71 Å
O ×1 at 0.5403 0.7507 0.4936; neighbours 2 Mn at 1.90–1.92 Å, 4 Ca at 2.36–2.81 Å
Volume 448.0 Å³ per formula unit, formation energy -2094 kcal/mol

* * *

## Crystal structures (±0.03 eV/atom)

Ca9Pr11Mn20O60
Space group Pm (No. 6), 100 atoms in the conventional cell
Cell: a = 5.369 Å, b = 37.928 Å, c = 5.402 Å, β = 90.02 °
Ca ×2 at 0.4926 0.4006 0.4600; neighbours 10 O at 2.35–3.05 Å
Ca ×2 at 0.5087 0.0995 0.5375; neighbours 10 O at 2.35–3.06 Å
Ca ×1 at 0.9927 0.5000 0.0391; neighbours 10 O at 2.35–3.05 Å
Ca ×2 at 0.9921 0.6990 0.0379; neighbours 10 O at 2.35–3.05 Å
Ca ×2 at 0.9917 0.0996 0.0374; neighbours 10 O at 2.35–3.06 Å
Pr ×2 at 0.0063 0.5995 0.9641; neighbours 12 O at 2.36–3.20 Å
Pr ×2 at 0.0059 0.1994 0.9658; neighbours 12 O at 2.37–3.21 Å
Pr ×1 at 0.0051 0.0000 0.9654; neighbours 12 O at 2.37–3.18 Å
Pr ×2 at 0.4946 0.1990 0.4653; neighbours 12 O at 2.36–3.23 Å
Pr ×1 at 0.4954 0.0000 0.4655; neighbours 12 O at 2.37–3.18 Å
Pr ×2 at 0.5069 0.6987 0.5354; neighbours 12 O at 2.36–3.23 Å
Pr ×1 at 0.5062 0.5000 0.5347; neighbours 12 O at 2.36–3.19 Å
Mn ×2 at 0.4997 0.6495 0.0004; neighbours 6 O at 1.93–1.95 Å
Mn ×2 at 0.5004 0.7492 0.0006; neighbours 6 O at 1.93–1.97 Å
Mn ×2 at 0.5003 0.4503 0.0005; neighbours 6 O at 1.93–1.95 Å
Mn ×2 at 0.5012 0.1483 0.9997; neighbours 6 O at 1.89–1.98 Å
Mn ×2 at 0.5006 0.0511 0.9992; neighbours 6 O at 1.89–1.97 Å
Mn ×2 at 0.0006 0.6493 0.4980; neighbours 6 O at 1.93–1.96 Å
Mn ×2 at 0.0000 0.7493 0.4997; neighbours 6 O at 1.93–1.97 Å
Mn ×2 at 0.0000 0.5499 0.4987; neighbours 6 O at 1.93–1.95 Å
Mn ×2 at 0.9990 0.1483 0.5002; neighbours 6 O at 1.89–1.98 Å
Mn ×2 at 0.9998 0.0511 0.4992; neighbours 6 O at 1.89–1.97 Å
O ×2 at 0.0696 0.6995 0.4827; neighbours 2 Mn at 1.93 Å, 2 Pr at 2.37–3.03 Å, 2 Ca at 2.44–3.03 Å
O ×1 at 0.0696 0.5000 0.4848; neighbours 2 Mn at 1.93 Å, 2 Pr at 2.36–3.04 Å, 2 Ca at 2.44–3.02 Å
O ×2 at 0.0751 0.0997 0.4798; neighbours 2 Mn at 1.89 Å, 4 Ca at 2.35–3.06 Å
O ×2 at 0.2144 0.5571 0.2138; neighbours 2 Mn at 1.94 Å, 2 Pr at 2.38–3.19 Å, 2 Ca at 2.56–2.64 Å
O ×2 at 0.2177 0.1581 0.2173; neighbours 2 Mn at 1.96 Å, 2 Pr at 2.37–2.53 Å, 1 Ca at 2.71 Å
O ×2 at 0.2136 0.3577 0.2126; neighbours 2 Mn at 1.94 Å, 2 Pr at 2.38–3.18 Å, 2 Ca at 2.58–2.63 Å
O ×2 at 0.2184 0.9583 0.2172; neighbours 2 Mn at 1.95 Å, 2 Pr at 2.38–2.55 Å, 1 Ca at 2.69 Å
O ×2 at 0.2179 0.7582 0.2168; neighbours 2 Mn at 1.94 Å, 3 Pr at 2.39–3.23 Å, 1 Ca at 2.73 Å
O ×2 at 0.2867 0.5574 0.7131; neighbours 2 Mn at 1.95 Å, 1 Ca at 2.37 Å, 2 Pr at 2.58–2.66 Å
O ×2 at 0.2877 0.6421 0.7116; neighbours 2 Mn at 1.94 Å, 1 Ca at 2.38 Å, 2 Pr at 2.60–2.63 Å
O ×2 at 0.2819 0.1580 0.7180; neighbours 2 Mn at 1.96 Å, 2 Pr at 2.36–2.54 Å, 1 Ca at 2.71 Å
O ×2 at 0.2868 0.2426 0.7131; neighbours 2 Mn at 1.95 Å, 3 Pr at 2.40–2.70 Å
O ×2 at 0.2821 0.0418 0.7171; neighbours 2 Mn at 1.95 Å, 2 Pr at 2.38–2.55 Å, 1 Ca at 2.69 Å
O ×2 at 0.4269 0.6995 0.9863; neighbours 2 Mn at 1.93 Å, 2 Ca at 2.35–3.05 Å, 2 Pr at 2.47–3.00 Å
O ×1 at 0.4272 0.5000 0.9852; neighbours 2 Mn at 1.93 Å, 2 Ca at 2.35–3.05 Å, 2 Pr at 2.47–3.00 Å
O ×2 at 0.4253 0.0997 0.9801; neighbours 2 Mn at 1.89 Å, 4 Ca at 2.35–3.06 Å
O ×2 at 0.5697 0.5996 0.0142; neighbours 2 Mn at 1.93 Å, 2 Pr at 2.36–3.04 Å, 2 Ca at 2.44–3.02 Å
O ×2 at 0.5675 0.1997 0.0085; neighbours 2 Mn at 1.97 Å, 4 Pr at 2.37–3.02 Å
O ×1 at 0.5662 0.0000 0.0086; neighbours 2 Mn at 1.97 Å, 4 Pr at 2.37–3.02 Å
O ×2 at 0.7144 0.6570 0.2850; neighbours 2 Mn at 1.94 Å, 2 Pr at 2.36–3.20 Å, 2 Ca at 2.56–2.66 Å
O ×2 at 0.7097 0.7434 0.2910; neighbours 2 Mn at 1.94 Å, 3 Pr at 2.41–3.21 Å, 1 Ca at 2.65 Å
O ×2 at 0.7142 0.4575 0.2856; neighbours 2 Mn at 1.94 Å, 2 Pr at 2.38–3.18 Å, 2 Ca at 2.57–2.64 Å
O ×2 at 0.7098 0.1433 0.2901; neighbours 2 Mn at 1.93 Å, 2 Ca at 2.39–2.63 Å, 2 Pr at 2.59–3.18 Å
O ×2 at 0.7115 0.0564 0.2879; neighbours 2 Mn at 1.93 Å, 2 Ca at 2.38–2.60 Å, 2 Pr at 2.62–3.18 Å
O ×2 at 0.7866 0.6573 0.7855; neighbours 2 Mn at 1.95 Å, 1 Ca at 2.36 Å, 2 Pr at 2.56–2.67 Å
O ×2 at 0.7865 0.2576 0.7874; neighbours 2 Mn at 1.94 Å, 1 Ca at 2.40 Å, 3 Pr at 2.62–3.23 Å
O ×2 at 0.7890 0.0564 0.7878; neighbours 2 Mn at 1.93 Å, 2 Ca at 2.38–2.60 Å, 2 Pr at 2.62–3.18 Å
O ×2 at 0.7869 0.4578 0.7863; neighbours 2 Mn at 1.95 Å, 1 Ca at 2.38 Å, 2 Pr at 2.58–2.65 Å
O ×2 at 0.7900 0.8568 0.7899; neighbours 2 Mn at 1.93 Å, 2 Ca at 2.39–2.63 Å, 2 Pr at 2.61–3.17 Å
O ×2 at 0.9272 0.5996 0.5141; neighbours 2 Mn at 1.93 Å, 2 Ca at 2.35–3.05 Å, 2 Pr at 2.47–3.00 Å
O ×2 at 0.9338 0.1997 0.5115; neighbours 2 Mn at 1.97 Å, 4 Pr at 2.37–3.02 Å
O ×1 at 0.9343 0.0000 0.5086; neighbours 2 Mn at 1.97 Å, 4 Pr at 2.37–3.02 Å
Volume 1100.0 Å³ per formula unit, formation energy -2.811 eV/atom

CaPrMn2O6
Space group Pmn2_1 (No. 31), 20 atoms in the conventional cell
Cell: a = 7.569 Å, b = 5.388 Å, c = 5.353 Å
Ca ×2 at 0.5000 0.7109 0.4927; neighbours 10 O at 2.35–3.03 Å
Pr ×2 at 0.5000 0.2154 0.0066; neighbours 12 O at 2.36–3.18 Å
Mn ×4 at 0.7496 0.7492 0.0003; neighbours 6 O at 1.93–1.95 Å
O ×2 at 0.0000 0.7359 0.0685; neighbours 2 Mn at 1.93 Å, 2 Pr at 2.36–3.02 Å, 2 Ca at 2.44–3.01 Å
O ×4 at 0.7140 0.4639 0.2142; neighbours 2 Mn at 1.93 Å, 2 Pr at 2.38–3.18 Å, 2 Ca at 2.57–2.64 Å
O ×4 at 0.2877 0.9631 0.2874; neighbours 2 Mn at 1.94 Å, 1 Ca at 2.37 Å, 2 Pr at 2.59–2.65 Å
O ×2 at 0.0000 0.2362 0.4284; neighbours 2 Mn at 1.93 Å, 2 Ca at 2.35–3.03 Å, 2 Pr at 2.47–2.98 Å
Volume 109.2 Å³ per formula unit, formation energy -2.790 eV/atom

Ca3MnS2O17
Space group P1 (No. 1), 46 atoms in the conventional cell
Cell: a = 8.636 Å, b = 9.140 Å, c = 9.426 Å, α = 100.33 °, β = 90.25 °, γ = 109.08 °
Ca ×1 at 0.4669 0.3828 0.2630; neighbours 8 O at 2.24–3.09 Å
Ca ×1 at 0.9453 0.5464 0.2746; neighbours 7 O at 2.24–2.96 Å
Ca ×1 at 0.5247 0.9456 0.3295; neighbours 6 O at 2.22–2.68 Å
Ca ×1 at 0.3804 0.4371 0.7659; neighbours 7 O at 2.28–3.05 Å
Ca ×1 at 0.8288 0.1866 0.7327; neighbours 7 O at 2.28–2.70 Å
Ca ×1 at 0.0656 0.6034 0.7701; neighbours 8 O at 2.34–3.05 Å
Mn ×1 at 0.1552 0.0637 0.8954; neighbours 4 O at 1.59–1.62 Å
Mn ×1 at 0.9487 0.9891 0.3856; neighbours 4 O at 1.59–1.62 Å
S ×1 at 0.3147 0.6074 0.0870; neighbours 4 O at 1.46–1.48 Å
S ×1 at 0.2785 0.6327 0.5051; neighbours 4 O at 1.46–1.49 Å
S ×1 at 0.6779 0.3380 0.5329; neighbours 4 O at 1.46–1.49 Å
S ×1 at 0.7252 0.4433 0.9708; neighbours 4 O at 1.46–1.49 Å
O ×1 at 0.2871 0.6191 0.9350; neighbours 1 S at 1.48 Å, 2 Ca at 2.41–2.43 Å
O ×1 at 0.3237 0.6284 0.6555; neighbours 1 S at 1.48 Å, 2 Ca at 2.36–2.44 Å
O ×1 at 0.7287 0.3892 0.3955; neighbours 1 S at 1.48 Å, 2 Ca at 2.39–2.56 Å
O ×1 at 0.6998 0.4628 0.1286; neighbours 1 S at 1.49 Å, 2 Ca at 2.35 Å
O ×1 at 0.6200 0.6978 0.3485; neighbours 2 Ca at 2.68–2.71 Å
O ×1 at 0.0076 0.2828 0.1858; neighbours 1 Ca at 2.63 Å
O ×1 at 0.4633 0.1340 0.2468; neighbours 2 Ca at 2.22–2.24 Å
O ×1 at 0.4742 0.9454 0.8749; neighbours 1 O at 1.20 Å
O ×1 at 0.5443 0.9627 0.7658; neighbours 1 O at 1.20 Å, 1 Ca at 2.70 Å
O ×1 at 0.0928 0.3514 0.7296; neighbours 3 Ca at 2.29–2.35 Å
O ×1 at 0.7371 0.8737 0.9828; neighbours 1 O at 1.21 Å
O ×1 at 0.2216 0.0971 0.0597; neighbours 1 Mn at 1.59 Å, 1 Ca at 3.09 Å
O ×1 at 0.8390 0.8286 0.0309; neighbours 1 O at 1.21 Å
O ×1 at 0.8188 0.0319 0.2906; neighbours 1 Mn at 1.62 Å, 1 Ca at 2.45 Å
O ×1 at 0.1285 0.1047 0.3728; neighbours 1 Mn at 1.59 Å
O ×1 at 0.9354 0.8063 0.3300; neighbours 1 Mn at 1.62 Å, 1 Ca at 2.37 Å
O ×1 at 0.8249 0.7235 0.6287; neighbours 1 O at 1.21 Å, 1 Ca at 3.05 Å
O ×1 at 0.9008 0.0116 0.5520; neighbours 1 Mn at 1.62 Å, 1 Ca at 2.35 Å
O ×1 at 0.6946 0.7340 0.6652; neighbours 1 O at 1.21 Å
O ×1 at 0.1131 0.8787 0.8256; neighbours 1 Mn at 1.62 Å, 1 Ca at 2.37 Å
O ×1 at 0.2927 0.1690 0.8058; neighbours 1 Mn at 1.61 Å, 1 Ca at 2.42 Å
O ×1 at 0.9907 0.1122 0.8897; neighbours 1 Mn at 1.62 Å, 1 Ca at 2.36 Å
O ×1 at 0.3222 0.4484 0.0862; neighbours 1 S at 1.47 Å, 2 Ca at 2.35–3.05 Å
O ×1 at 0.1823 0.6357 0.1715; neighbours 1 S at 1.46 Å, 1 Ca at 2.24 Å
O ×1 at 0.4719 0.7277 0.1484; neighbours 1 S at 1.48 Å, 1 Ca at 2.29 Å
O ×1 at 0.3086 0.5043 0.4053; neighbours 1 S at 1.46 Å, 1 Ca at 2.32 Å
O ×1 at 0.0991 0.6086 0.4995; neighbours 1 S at 1.49 Å, 2 Ca at 2.37–2.58 Å
O ×1 at 0.3701 0.7867 0.4726; neighbours 1 S at 1.46 Å, 1 Ca at 2.27 Å
O ×1 at 0.5264 0.3720 0.5661; neighbours 1 S at 1.46 Å, 2 Ca at 2.37–2.93 Å
O ×1 at 0.6506 0.1669 0.5211; neighbours 1 S at 1.49 Å, 2 Ca at 2.40–2.46 Å
O ×1 at 0.8094 0.4177 0.6480; neighbours 1 S at 1.47 Å, 2 Ca at 2.43 Å
O ×1 at 0.6233 0.5119 0.8999; neighbours 1 S at 1.46 Å, 1 Ca at 2.28 Å
O ×1 at 0.6839 0.2747 0.9103; neighbours 1 S at 1.47 Å, 1 Ca at 2.28 Å
O ×1 at 0.9017 0.5247 0.9587; neighbours 1 S at 1.48 Å, 2 Ca at 2.34–2.96 Å
Volume 345.1 Å³ per formula unit, formation energy -1.586 eV/atom

Sr4CaMn2S2O6
Space group P-4m2 (No. 115), 15 atoms in the conventional cell
Cell: a = 3.828 Å, c = 16.904 Å
Sr ×2 at 0.0000 0.5000 0.7029; neighbours 4 O at 2.51 Å, 4 S at 3.11 Å
Sr ×2 at 0.0000 0.5000 0.9207; neighbours 9 O at 2.44–2.81 Å
Ca ×1 at 0.0000 0.0000 0.5000; neighbours 4 S at 2.69 Å
Mn ×2 at 0.5000 0.0000 0.8169; neighbours 5 O at 1.94–2.00 Å
S ×2 at 0.5000 0.0000 0.6119; neighbours 2 Ca at 2.69 Å, 4 Sr at 3.11 Å
O ×2 at 0.5000 0.5000 0.7996; neighbours 2 Mn at 1.94 Å, 4 Sr at 2.52–2.80 Å
O ×2 at 0.0000 0.0000 0.7994; neighbours 2 Mn at 1.94 Å, 4 Sr at 2.51–2.81 Å
O ×2 at 0.5000 0.0000 0.9350; neighbours 1 Mn at 2.00 Å, 5 Sr at 2.44–2.72 Å
Volume 247.8 Å³ per formula unit, formation energy -2.599 eV/atom